## Relaxed crystal structures (calculated, machine-learned potential, ±5 kJ/mol per atom)

### KHfCPO7
Space group P1 (No. 1), 22 atoms in the conventional cell
Cell: a = 5.235 Å, b = 6.478 Å, c = 9.492 Å, α = 87.28 °, β = 80.63 °, γ = 87.17 °
K ×1 at 0.0375 0.6236 0.8850
K ×1 at 0.8755 0.1240 0.1538
Hf ×1 at 0.7504 0.2290 0.6637
Hf ×1 at 0.2922 0.7322 0.3414
P ×1 at 0.7280 0.7402 0.5644
P ×1 at 0.3214 0.2242 0.4371
C ×1 at 0.4958 0.2612 0.9163
C ×1 at 0.4464 0.7325 0.0722
O ×1 at 0.5189 0.7224 0.9434
O ×1 at 0.7542 0.2308 0.8845
O ×1 at 0.3902 0.2896 0.8001
O ×1 at 0.7114 0.9154 0.6671
O ×1 at 0.8220 0.5423 0.6374
O ×1 at 0.1211 0.1740 0.5680
O ×1 at 0.4645 0.7101 0.5201
O ×1 at 0.5834 0.2523 0.4841
O ×1 at 0.9174 0.7943 0.4275
O ×1 at 0.3493 0.0482 0.3339
O ×1 at 0.2389 0.4222 0.3601
O ×1 at 0.6021 0.7116 0.1695
O ×1 at 0.2006 0.7636 0.1315
O ×1 at 0.3787 0.2606 0.0389
Volume 158.5 Å³ per formula unit, formation energy -2804 kJ/mol

### CsMg14Ce
Space group P-6m2 (No. 187), 16 atoms in the conventional cell
Cell: a = 6.790 Å, c = 10.597 Å
Cs ×1 at 0.6667 0.3333 0.5000
Ce ×1 at 0.6667 0.3333 0.0000
Mg ×3 at 0.6752 0.8376 0.0000
Mg ×3 at 0.6766 0.8383 0.5000
Mg ×6 at 0.8427 0.1573 0.2392
Mg ×2 at 0.3333 0.6667 0.2484
Volume 423.1 Å³ per formula unit, formation energy 224 kJ/mol